## Relaxed crystal structure (calculated, ±3 kJ/mol per atom)

Ho2Te5
Space group Cmcm (No. 63), 28 atoms in the conventional cell
Cell: a = 4.322 Å, b = 42.669 Å, c = 4.323 Å
Ho ×4 at 0.5000 0.9013 0.2500; neighbours 9 Te at 3.18–3.24 Å, 4 Ho at 4.32 Å
Ho ×4 at 0.5000 0.6929 0.2500; neighbours 9 Te at 3.09–3.26 Å, 4 Ho at 4.32 Å
Te ×4 at 0.0000 0.5422 0.2500; neighbours 4 Te at 3.06 Å, 2 Ho at 3.24 Å
Te ×4 at 0.0000 0.9577 0.2500; neighbours 4 Te at 3.06 Å, 2 Ho at 3.24 Å
Te ×4 at 0.0000 0.7500 0.2500; neighbours 4 Te at 3.06 Å, 4 Ho at 3.25 Å
Te ×4 at 0.5000 0.8267 0.2500; neighbours 5 Ho at 3.17 Å
Te ×4 at 0.5000 0.6204 0.2500; neighbours 5 Ho at 3.09–3.19 Å
Volume 199.3 Å³ per formula unit, formation energy -815 kJ/mol